## RbMg14Cu polymorphs (calculated, from a machine-learned potential, ±2 kcal/mol)

A) P-6m2, 381.8 Å³ per formula unit, energy above the lowest 4.1 kcal/mol
   Rb: 12 Mg at 3.23–3.46 Å
   Mg: 10 to 12 Mg at 3.03–3.46 Å, 0 to 2 Cu at 2.99–3.23 Å, 0 to 2 Rb at 3.23–3.46 Å
   Cu: 12 Mg at 2.99–3.23 Å
B) Amm2, 383.0 Å³ per formula unit, energy above the lowest 0.0 kcal/mol
   Rb: 2 Cu at 3.22 Å, 14 Mg at 3.25–4.20 Å
   Mg: 8 to 12 Mg at 3.05–3.47 Å, 0 to 1 Cu at 2.76–3.21 Å, 0 to 2 Rb at 3.25–4.20 Å
   Cu: 8 Mg at 2.76–3.21 Å, 2 Rb at 3.22 Å